## Crystal structures (computed, ±5 kJ/mol per atom)

### MgCd2Mn3O8
Space group P1 (No. 1), 14 atoms in the conventional cell
Cell: a = 5.228 Å, b = 5.729 Å, c = 6.077 Å, α = 71.18 °, β = 89.46 °, γ = 63.76 °
Mg ×1 at 0.7251 0.5229 0.1161; neighbours 6 O at 2.06–2.22 Å
Mn ×1 at 0.4624 0.0740 0.9815; neighbours 6 O at 1.89–2.36 Å
Mn ×1 at 0.0130 0.9668 0.7531; neighbours 6 O at 1.91–2.47 Å
Mn ×1 at 0.0118 0.9771 0.2464; neighbours 6 O at 1.86–1.95 Å
Cd ×1 at 0.6836 0.6027 0.6179; neighbours 5 O at 2.18–2.43 Å
Cd ×1 at 0.3083 0.3632 0.4041; neighbours 5 O at 2.16–2.47 Å
O ×1 at 0.9963 0.2077 0.4272; neighbours 2 Mn at 1.95–1.99 Å, 1 Mg at 2.10 Å, 1 Cd at 2.16 Å
O ×1 at 0.0247 0.7244 0.5343; neighbours 2 Mn at 1.86–2.19 Å, 2 Cd at 2.19–2.33 Å
O ×1 at 0.0232 0.2590 0.9720; neighbours 3 Mn at 1.93–2.47 Å, 1 Mg at 2.06 Å, 1 Cd at 2.43 Å
O ×1 at 0.9636 0.7691 0.0686; neighbours 3 Mn at 1.94–2.36 Å, 1 Mg at 2.22 Å, 1 Cd at 2.47 Å
O ×1 at 0.4269 0.7875 0.2677; neighbours 2 Mn at 1.93–2.04 Å, 1 Mg at 2.09 Å, 1 Cd at 2.19 Å
O ×1 at 0.4229 0.8337 0.8311; neighbours 2 Mn at 1.93–1.96 Å, 1 Mg at 2.06 Å, 1 Cd at 2.18 Å
O ×1 at 0.6005 0.2140 0.1691; neighbours 2 Mn at 1.89–1.93 Å, 1 Mg at 2.08 Å, 1 Cd at 2.17 Å
O ×1 at 0.6127 0.2186 0.7150; neighbours 2 Mn at 1.90 Å, 2 Cd at 2.16–2.28 Å
Volume 152.6 Å³ per formula unit, formation energy -2569 kJ/mol

---

### MgCd2Mn4O8
Space group Cm (No. 8), 30 atoms in the conventional cell
Cell: a = 11.262 Å, b = 5.849 Å, c = 6.393 Å, β = 123.05 °
Mg ×2 at 0.5558 0.0000 0.0474; neighbours 5 O at 2.03–2.17 Å
Mn ×4 at 0.7742 0.2494 0.0035; neighbours 6 O at 1.92–2.48 Å
Mn ×2 at 0.5085 0.5000 0.9773; neighbours 6 O at 2.13–2.26 Å
Mn ×2 at 0.9980 0.0000 0.4932; neighbours 6 O at 2.20–2.33 Å
Cd ×2 at 0.5648 0.0000 0.5130; neighbours 5 O at 2.15–2.36 Å
Cd ×2 at 0.8163 0.5000 0.5441; neighbours 4 O at 2.08–2.31 Å
O ×4 at 0.5120 0.2357 0.7511; neighbours 3 Mn at 2.13–2.48 Å, 1 Mg at 2.17 Å, 2 Cd at 2.31–2.36 Å
O ×2 at 0.7681 0.0000 0.2011; neighbours 3 Mn at 1.96–2.22 Å, 1 Mg at 2.03 Å
O ×4 at 0.5045 0.7507 0.2172; neighbours 1 Mg at 2.08 Å, 3 Mn at 2.14–2.33 Å, 1 Cd at 2.18 Å
O ×2 at 0.7388 0.5000 0.7742; neighbours 3 Mn at 1.95–2.30 Å, 1 Cd at 2.08 Å
O ×2 at 0.7468 0.5000 0.1686; neighbours 3 Mn at 1.93–2.26 Å, 1 Cd at 2.08 Å
O ×2 at 0.7837 0.0000 0.8168; neighbours 3 Mn at 1.92–2.15 Å, 1 Cd at 2.15 Å
Volume 176.5 Å³ per formula unit, formation energy -2748 kJ/mol

---

### Mg6MoCd
Space group Amm2 (No. 38), 16 atoms in the conventional cell
Cell: a = 4.866 Å, b = 6.142 Å, c = 10.718 Å
Mg ×4 at 0.0000 0.2526 0.0812; neighbours 8 Mg at 3.03–3.10 Å, 2 Cd at 3.06–3.12 Å, 2 Mo at 3.07–3.10 Å
Mg ×4 at 0.5000 0.7358 0.4127; neighbours 8 Mg at 2.90–3.27 Å, 2 Mo at 2.97 Å, 2 Cd at 3.04 Å
Mg ×2 at 0.5000 0.5000 0.1772; neighbours 10 Mg at 2.91–3.27 Å, 2 Mo at 2.94 Å
Mg ×2 at 0.5000 0.0000 0.1705; neighbours 2 Cd at 3.00 Å, 10 Mg at 3.04–3.12 Å
Cd ×2 at 0.0000 0.0000 0.3337; neighbours 10 Mg at 3.00–3.12 Å, 2 Mo at 3.07 Å
Mo ×2 at 0.0000 0.5000 0.3305; neighbours 10 Mg at 2.94–3.10 Å, 2 Cd at 3.07 Å
Volume 160.2 Å³ per formula unit, formation energy 146 kJ/mol

---

### MgCd2Mo2Te2O12
Space group P1 (No. 1), 19 atoms in the conventional cell
Cell: a = 5.372 Å, b = 5.692 Å, c = 9.648 Å, α = 96.35 °, β = 91.67 °, γ = 95.83 °
Mg ×1 at 0.4900 0.0496 0.4081; neighbours 5 O at 1.99–2.23 Å
Cd ×1 at 0.0179 0.9276 0.5337; neighbours 5 O at 2.07–2.43 Å
Cd ×1 at 0.5037 0.5553 0.5651; neighbours 5 O at 2.12–2.40 Å
Te ×1 at 0.5143 0.1315 0.7580; neighbours 4 O at 1.90–2.19 Å
Te ×1 at 0.0084 0.3926 0.2927; neighbours 3 O at 1.86–1.88 Å
Mo ×1 at 0.0734 0.5638 0.8552; neighbours 5 O at 1.83–2.13 Å
Mo ×1 at 0.6302 0.8392 0.0789; neighbours 4 O at 1.72–1.81 Å
O ×1 at 0.2813 0.3183 0.8703; neighbours 1 Mo at 1.89 Å, 1 Te at 1.99 Å
O ×1 at 0.7425 0.1254 0.0537; neighbours 1 Mo at 1.72 Å
O ×1 at 0.8342 0.6341 0.9997; neighbours 2 Mo at 1.81–1.96 Å
O ×1 at 0.3312 0.7742 0.9938; neighbours 2 Mo at 1.77–2.08 Å
O ×1 at 0.7559 0.3932 0.7322; neighbours 1 Te at 1.92 Å, 1 Mo at 2.13 Å, 1 Cd at 2.40 Å
O ×1 at 0.1564 0.1256 0.3350; neighbours 1 Te at 1.86 Å, 1 Mg at 2.01 Å, 1 Cd at 2.43 Å
O ×1 at 0.1693 0.7551 0.7212; neighbours 1 Mo at 1.83 Å, 1 Cd at 2.32 Å
O ×1 at 0.6160 0.8216 0.2605; neighbours 1 Mo at 1.77 Å, 1 Mg at 2.00 Å
O ×1 at 0.3243 0.2047 0.6020; neighbours 1 Te at 1.90 Å, 2 Cd at 2.19 Å, 1 Mg at 2.23 Å
O ×1 at 0.7217 0.3403 0.3947; neighbours 1 Te at 1.87 Å, 1 Mg at 1.99 Å, 1 Cd at 2.35 Å
O ×1 at 0.6416 0.9194 0.5755; neighbours 1 Mg at 2.03 Å, 2 Cd at 2.07–2.12 Å, 1 Te at 2.19 Å
O ×1 at 0.1877 0.6286 0.4198; neighbours 1 Te at 1.88 Å, 2 Cd at 2.21–2.27 Å
Volume 291.5 Å³ per formula unit, formation energy -2979 kJ/mol

---

### MgCd2Mo2Te2O12
Space group C2 (No. 5), 38 atoms in the conventional cell
Cell: a = 22.220 Å, b = 5.240 Å, c = 5.244 Å, β = 103.56 °
Mg ×2 at 0.0000 0.7555 0.0000; neighbours 4 O at 1.99 Å
Cd ×4 at 0.7502 0.2589 0.7510; neighbours 6 O at 2.22–2.61 Å
Te ×4 at 0.8593 0.2586 0.3578; neighbours 4 O at 1.90–2.07 Å
Mo ×4 at 0.8709 0.7619 0.8740; neighbours 6 O at 1.82–2.69 Å
O ×4 at 0.9307 0.9331 0.1091; neighbours 1 Mo at 1.82 Å, 1 Mg at 1.99 Å
O ×4 at 0.5707 0.0835 0.2428; neighbours 1 Mo at 1.82 Å, 1 Mg at 1.99 Å
O ×4 at 0.8361 0.9879 0.6050; neighbours 1 Mo at 1.86 Å, 1 Te at 2.07 Å
O ×4 at 0.6654 0.0287 0.9376; neighbours 1 Mo at 1.87 Å, 1 Te at 2.07 Å, 2 Cd at 2.60–2.61 Å
O ×4 at 0.8060 0.0528 0.1003; neighbours 1 Te at 1.91 Å, 2 Cd at 2.23 Å, 1 Mo at 2.57 Å
O ×4 at 0.6967 0.9564 0.4988; neighbours 1 Te at 1.90 Å, 2 Cd at 2.22 Å, 1 Mo at 2.69 Å
Volume 296.8 Å³ per formula unit, formation energy -2952 kJ/mol

---

### Mg5CdN4
Space group Pmmn (No. 59), 20 atoms in the conventional cell, origin choice 2
Cell: a = 6.776 Å, b = 7.372 Å, c = 5.199 Å
Mg ×8 at 0.5013 0.0550 0.2467; neighbours 4 N at 2.05–2.54 Å
Mg ×2 at 0.7500 0.2500 0.7613; neighbours 4 N at 2.03–2.10 Å
Cd ×2 at 0.2500 0.2500 0.7783; neighbours 4 N at 2.20–2.30 Å
N ×4 at 0.9887 0.2500 0.5264; neighbours 5 Mg at 2.03–2.54 Å, 1 Cd at 2.20 Å
N ×4 at 0.7500 0.0140 0.9872; neighbours 5 Mg at 2.10–2.18 Å, 1 Cd at 2.30 Å
Volume 129.8 Å³ per formula unit, formation energy -530 kJ/mol

### Mg2CdN2
Space group Amm2 (No. 38), 10 atoms in the conventional cell
Cell: a = 3.452 Å, b = 4.231 Å, c = 10.333 Å
Mg ×2 at 0.0000 0.0000 0.8222; neighbours 3 N at 2.02–2.08 Å
Mg ×2 at 0.5000 0.0000 0.5129; neighbours 4 N at 2.09–2.26 Å
Cd ×2 at 0.0000 0.5000 0.6027; neighbours 4 N at 2.13–2.44 Å
N ×2 at 0.5000 0.0000 0.9353; neighbours 4 Mg at 2.08–2.26 Å, 2 Cd at 2.44 Å
N ×2 at 0.0000 0.0000 0.6266; neighbours 3 Mg at 2.02–2.09 Å, 2 Cd at 2.13 Å
Volume 75.5 Å³ per formula unit, formation energy −135 kJ/mol

---

### Mg2CdN2
Space group P-3m1 (No. 164), 5 atoms in the conventional cell
Cell: a = 3.508 Å, c = 5.845 Å
Mg ×2 at 0.6667 0.3333 0.6536; neighbours 4 N at 2.08–2.26 Å
Cd ×1 at 0.0000 0.0000 0.0000; neighbours 6 N at 2.56 Å
N ×2 at 0.6667 0.3333 0.2674; neighbours 4 Mg at 2.08–2.26 Å, 3 Cd at 2.56 Å
Volume 62.3 Å³ per formula unit, formation energy −172 kJ/mol

---

### NaMg14Cd
Space group Amm2 (No. 38), 32 atoms in the conventional cell
Cell: a = 10.350 Å, b = 6.389 Å, c = 11.054 Å
Na ×2 at 0.0000 0.5000 0.8330; neighbours 10 Mg at 3.17–3.23 Å, 2 Cd at 3.19 Å
Mg ×2 at 0.5000 0.5000 0.8338; neighbours 12 Mg at 3.14–3.20 Å
Mg ×2 at 0.5000 0.0000 0.8327; neighbours 12 Mg at 3.17–3.22 Å
Mg ×4 at 0.0000 0.2547 0.5835; neighbours 8 Mg at 3.13–3.25 Å, 2 Cd at 3.16–3.23 Å, 2 Na at 3.17–3.21 Å
Mg ×4 at 0.5000 0.2483 0.5832; neighbours 12 Mg at 3.13–3.22 Å
Mg ×8 at 0.2507 0.2525 0.4167; neighbours 10 Mg at 3.16–3.23 Å, 1 Cd at 3.17 Å, 1 Na at 3.19 Å
Mg ×4 at 0.2557 0.5000 0.6655; neighbours 11 Mg at 3.13–3.21 Å, 1 Na at 3.23 Å
Mg ×4 at 0.2440 0.0000 0.6673; neighbours 1 Cd at 3.14 Å, 11 Mg at 3.14–3.22 Å
Cd ×2 at 0.0000 0.0000 0.8356; neighbours 10 Mg at 3.14–3.23 Å, 2 Na at 3.19 Å
Volume 365.5 Å³ per formula unit, formation energy 16 kJ/mol

---

### NaMg6Cd
Space group Amm2 (No. 38), 16 atoms in the conventional cell
Cell: a = 5.138 Å, b = 6.438 Å, c = 11.143 Å
Na ×2 at 0.0000 0.5000 0.6660; neighbours 10 Mg at 3.18–3.23 Å, 2 Cd at 3.22 Å
Mg ×4 at 0.0000 0.7471 0.9159; neighbours 8 Mg at 3.15–3.26 Å, 2 Cd at 3.20–3.24 Å, 2 Na at 3.21–3.23 Å
Mg ×4 at 0.5000 0.7443 0.0841; neighbours 2 Cd at 3.14 Å, 8 Mg at 3.15–3.29 Å, 2 Na at 3.18 Å
Mg ×2 at 0.5000 0.5000 0.8360; neighbours 10 Mg at 3.15–3.25 Å, 2 Na at 3.19 Å
Mg ×2 at 0.5000 0.5000 0.3331; neighbours 10 Mg at 3.18–3.25 Å, 2 Cd at 3.18 Å
Cd ×2 at 0.0000 0.5000 0.1650; neighbours 10 Mg at 3.14–3.24 Å, 2 Na at 3.22 Å
Volume 184.3 Å³ per formula unit, formation energy 17 kJ/mol

---

### NaMg14Cd
Space group P-6m2 (No. 187), 16 atoms in the conventional cell
Cell: a = 6.385 Å, c = 10.357 Å
Na ×1 at 0.6667 0.3333 0.0000; neighbours 12 Mg at 3.19–3.24 Å
Mg ×3 at 0.6707 0.8353 0.0000; neighbours 10 Mg at 3.15–3.23 Å, 2 Na at 3.19 Å
Mg ×3 at 0.6620 0.8310 0.5000; neighbours 10 Mg at 3.13–3.24 Å, 2 Cd at 3.19 Å
Mg ×6 at 0.8337 0.1663 0.2571; neighbours 1 Cd at 3.12 Å, 10 Mg at 3.13–3.23 Å, 1 Na at 3.24 Å
Mg ×2 at 0.3333 0.6667 0.2460; neighbours 12 Mg at 3.16–3.20 Å
Cd ×1 at 0.6667 0.3333 0.5000; neighbours 12 Mg at 3.12–3.19 Å
Volume 365.6 Å³ per formula unit, formation energy 23 kJ/mol

---

### Na2MgCd2V2O8
Space group P1 (No. 1), 15 atoms in the conventional cell
Cell: a = 5.703 Å, b = 5.828 Å, c = 7.476 Å, α = 87.04 °, β = 89.11 °, γ = 61.65 °
Na ×1 at 0.6988 0.6714 0.2876; neighbours 4 O at 2.32–2.42 Å
Na ×1 at 0.3645 0.2675 0.6930; neighbours 5 O at 2.30–2.96 Å
Mg ×1 at 0.2752 0.6985 0.9506; neighbours 3 O at 1.95–2.09 Å
V ×1 at 0.6944 0.6260 0.7381; neighbours 4 O at 1.69–1.76 Å
V ×1 at 0.3618 0.3190 0.2645; neighbours 4 O at 1.69–1.75 Å
Cd ×1 at 0.0285 0.9720 0.4979; neighbours 6 O at 2.25–2.36 Å
Cd ×1 at 0.8907 0.1520 0.0365; neighbours 2 O at 2.38–2.44 Å
O ×1 at 0.6741 0.2721 0.3256; neighbours 1 V at 1.73 Å, 2 Cd at 2.30–2.44 Å, 1 Na at 2.40 Å
O ×1 at 0.3705 0.6814 0.6877; neighbours 1 V at 1.76 Å, 1 Mg at 2.03 Å, 1 Cd at 2.32 Å, 1 Na at 2.43 Å
O ×1 at 0.9297 0.3394 0.6643; neighbours 1 V at 1.69 Å, 1 Na at 2.32 Å, 1 Cd at 2.36 Å
O ×1 at 0.1264 0.6039 0.3435; neighbours 1 V at 1.69 Å, 1 Cd at 2.31 Å, 1 Na at 2.32 Å
O ×1 at 0.7448 0.8768 0.6609; neighbours 1 V at 1.69 Å, 1 Cd at 2.27 Å, 1 Na at 2.30 Å
O ×1 at 0.3459 0.3469 0.0308; neighbours 1 V at 1.75 Å, 1 Mg at 1.95 Å, 1 Na at 2.58 Å
O ×1 at 0.6736 0.6105 0.9718; neighbours 1 V at 1.75 Å, 1 Mg at 2.09 Å, 1 Cd at 2.38 Å, 1 Na at 2.42 Å
O ×1 at 0.3210 0.0625 0.3473; neighbours 1 V at 1.70 Å, 1 Cd at 2.25 Å, 2 Na at 2.33–2.96 Å
Volume 218.4 Å³ per formula unit, formation energy −2957 kJ/mol

---

### Na2MgCd2V2O8
Space group Pm (No. 6), 15 atoms in the conventional cell
Cell: a = 5.531 Å, b = 6.454 Å, c = 5.817 Å, β = 112.24 °
Na ×1 at 0.1445 0.5000 0.4736; neighbours 5 O at 2.22–2.39 Å
Na ×1 at 0.7101 0.0000 0.3592; neighbours 4 O at 2.14–2.43 Å
Mg ×1 at 0.5205 0.5000 0.9494; neighbours 6 O at 1.98–2.22 Å
V ×1 at 0.3840 0.0000 0.6669; neighbours 4 O at 1.72–1.75 Å
V ×1 at 0.6527 0.5000 0.4084; neighbours 4 O at 1.86–1.91 Å
Cd ×2 at 0.0124 0.2467 0.0098; neighbours 6 O at 2.23–2.51 Å
O ×1 at 0.7424 0.5000 0.7508; neighbours 1 V at 1.86 Å, 1 Mg at 1.98 Å, 2 Cd at 2.34 Å
O ×1 at 0.2659 0.0000 0.3475; neighbours 1 V at 1.72 Å, 1 Na at 2.43 Å, 2 Cd at 2.51 Å
O ×1 at 0.7248 0.0000 0.7725; neighbours 1 V at 1.75 Å, 2 Cd at 2.30 Å, 1 Na at 2.37 Å
O ×1 at 0.3001 0.5000 0.1740; neighbours 1 V at 1.91 Å, 1 Mg at 2.10 Å, 1 Na at 2.22 Å, 2 Cd at 2.23 Å
O ×2 at 0.2824 0.2254 0.7666; neighbours 1 V at 1.74 Å, 1 Mg at 2.22 Å, 1 Na at 2.38 Å, 1 Cd at 2.42 Å
O ×2 at 0.7684 0.6981 0.2367; neighbours 1 V at 1.88 Å, 1 Mg at 2.14 Å, 2 Na at 2.14–2.39 Å, 1 Cd at 2.24 Å
Volume 192.2 Å³ per formula unit, formation energy −2910 kJ/mol

---

### Na2MgCd2V2O8
Space group P1 (No. 1), 15 atoms in the conventional cell
Cell: a = 4.415 Å, b = 5.483 Å, c = 8.192 Å, α = 72.95 °, β = 89.58 °, γ = 66.60 °
Na ×1 at 0.8835 0.7231 0.0737; neighbours 6 O at 2.22–2.47 Å
Na ×1 at 0.9949 0.5171 0.5436; neighbours 6 O at 2.24–2.63 Å
Mg ×1 at 0.1341 0.1988 0.9297; neighbours 6 O at 2.01–2.39 Å
V ×1 at 0.6347 0.2651 0.1853; neighbours 6 O at 1.75–2.58 Å
V ×1 at 0.3667 0.6577 0.8160; neighbours 6 O at 1.77–2.55 Å
Cd ×1 at 0.3434 0.8122 0.3328; neighbours 5 O at 2.20–2.28 Å
Cd ×1 at 0.6701 0.1053 0.6510; neighbours 5 O at 2.26–2.37 Å
O ×1 at 0.1860 0.0702 0.7203; neighbours 1 V at 1.98 Å, 1 Mg at 2.02 Å, 1 Na at 2.26 Å, 2 Cd at 2.27 Å
O ×1 at 0.9523 0.6429 0.8083; neighbours 2 V at 1.87–2.55 Å, 1 Mg at 2.14 Å, 1 Cd at 2.29 Å, 2 Na at 2.34–2.45 Å
O ×1 at 0.4776 0.5878 0.6211; neighbours 1 V at 1.77 Å, 2 Cd at 2.28–2.37 Å, 2 Na at 2.28–2.43 Å
O ×1 at 0.4018 0.6995 0.0330; neighbours 2 V at 1.87–2.15 Å, 2 Na at 2.22–2.27 Å, 1 Mg at 2.39 Å
O ×1 at 0.5011 0.3559 0.3695; neighbours 1 V at 1.75 Å, 2 Cd at 2.24–2.26 Å, 1 Na at 2.63 Å
O ×1 at 0.5884 0.2375 0.9532; neighbours 2 V at 1.97–2.06 Å, 2 Mg at 2.11–2.34 Å, 1 Na at 2.47 Å
O ×1 at 0.8027 0.8796 0.2997; neighbours 1 V at 1.87 Å, 2 Cd at 2.20–2.27 Å, 2 Na at 2.23 Å
O ×1 at 0.0628 0.2472 0.1627; neighbours 2 V at 1.86–2.58 Å, 1 Mg at 2.01 Å, 1 Cd at 2.21 Å, 1 Na at 2.28 Å
Volume 172.7 Å³ per formula unit, formation energy −3035 kJ/mol